## Lowest-energy products of mixtures of solids, 0 K (calculated)

GaF3 + CF4: no products of lower energy found

TcCl4 + ZnCl2: no products of lower energy found

CeTe2 + 2 Sr → Ce + 2 SrTe
Formation energies (kJ/mol): CeTe2 -448.6; Sr 0.0; Ce 0.0; SrTe -390.1.
ΔE = 1×(0.0) + 2×(-390.1) − 1×(-448.6) − 2×(0.0) ≈ -332 ± 18 kJ/mol

3 SnS2 + 4 Cr → 3 Sn + 2 Cr2S3
Formation energies (kJ/mol): SnS2 -149.1; Cr 0.0; Sn 0.0; Cr2S3 -442.8.
ΔE = 3×(0.0) + 2×(-442.8) − 3×(-149.1) − 4×(0.0) ≈ -438 ± 40 kJ/mol

SiSe2 + 2 Ba → Si + 2 BaSe
Formation energies (kJ/mol): SiSe2 -151; Ba 0; Si 0; BaSe -462.
ΔE = 1×(0) + 2×(-462) − 1×(-151) − 2×(0) = -773 ± 18 kJ/mol

ErCl3 + Pr → Er + PrCl3
Formation energies (kJ/mol): ErCl3 -969.8; Pr 0.0; Er 0.0; PrCl3 -1041.4.
ΔE = 1×(0.0) + 1×(-1041.4) − 1×(-969.8) − 1×(0.0) ≈ -72 ± 10 kJ/mol

8 GaBr3 + 8 Fe → 5 FeBr2 + 7 GaBr2 + Fe3Ga
Formation energies (kJ/mol): GaBr3 -373.4; Fe 0.0; FeBr2 -234.1; GaBr2 -259.5; Fe3Ga -49.3.
ΔE = 5×(-234.1) + 7×(-259.5) + 1×(-49.3) − 8×(-373.4) − 8×(0.0) ≈ -49 ± 80 kJ/mol

TiBr4 + BeBr2: no products of lower energy found

2 CdBr2 + Th → 2 Cd + ThBr4
Formation energies (kJ/mol): CdBr2 -305; Th 0; Cd 0; ThBr4 -946.
ΔE = 2×(0) + 1×(-946) − 2×(-305) − 1×(0) = -336 ± 13 kJ/mol

Pm2O3 + Ba: no products of lower energy found


## Solid-state reactions, energies at 0 K

GaF3 + LaN = GaN + LaF3   -107 ± 5 kcal/mol
3 Ag2Se + Nd2Te3 = 3 Ag2Te + Nd2Se3   -50 ± 10 kcal/mol